## Relaxed crystal structure (computed, ±0.03 eV per atom)

### Na2Ca2SiGe2S5O24
Space group P1 (No. 1), 108 atoms in the conventional cell
Cell: a = 8.305 Å, b = 8.313 Å, c = 23.240 Å, α = 88.48 °, β = 89.67 °, γ = 60.66 °
Na: neighbours 5 to 7 O at 2.23–3.02 Å
Ca: neighbours 6 to 8 O at 2.14–2.97 Å
Si: neighbours 4 O at 1.56–1.67 Å
Ge: neighbours 4 to 6 O at 1.71–2.11 Å
S: neighbours 4 O at 1.42–1.55 Å
O: neighbours 0 to 1 Si at 1.56–1.67 Å, 0 to 2 Ca at 2.14–2.97 Å, 0 to 2 Na at 2.23–3.02 Å, 0 to 1 S at 1.42–1.55 Å, 0 to 1 Ge at 1.71–2.11 Å
Volume 466.0 Å³ per formula unit, formation energy -73.04 eV per formula unit

* * *

## Relaxed crystal structures (±5 kJ/mol per atom)

### Ho5Pt4
Space group Pnma (No. 62), 36 atoms in the conventional cell
Cell: a = 7.372 Å, b = 14.439 Å, c = 7.468 Å
Ho ×8 at 0.1553 0.1222 0.6663; neighbours 6 Pt at 2.79–2.97 Å, 10 Ho at 3.36–4.03 Å
Ho ×8 at 0.9980 0.0933 0.1791; neighbours 7 Pt at 2.93–3.24 Å, 11 Ho at 3.51–4.53 Å
Ho ×4 at 0.3181 0.2500 0.0093; neighbours 6 Pt at 2.77–3.12 Å, 8 Ho at 3.36–3.51 Å
Pt ×8 at 0.1836 0.9592 0.4662; neighbours 8 Ho at 2.79–3.21 Å, 1 Pt at 3.00 Å
Pt ×4 at 0.9516 0.2500 0.8877; neighbours 1 Pt at 2.74 Å, 8 Ho at 2.85–3.16 Å
Pt ×4 at 0.1846 0.2500 0.3566; neighbours 1 Pt at 2.74 Å, 8 Ho at 2.77–3.24 Å
Volume 198.7 Å³ per formula unit, formation energy −996 kJ/mol

---

### Ca2InPb
Space group P4/mmm (No. 123), 4 atoms in the conventional cell
Cell: a = 5.436 Å, c = 3.901 Å
Ca ×2 at 0.5000 0.0000 0.5000; neighbours 4 Pb at 3.35 Å, 4 In at 3.35 Å, 6 Ca at 3.84–3.90 Å
In ×1 at 0.0000 0.0000 0.0000; neighbours 8 Ca at 3.35 Å
Pb ×1 at 0.5000 0.5000 0.0000; neighbours 8 Ca at 3.35 Å
Volume 115.3 Å³ per formula unit, formation energy −207 kJ/mol
Same arrangement of atoms: NaBa2In, Ca2AuCd, LiSr2Sn, Sr2PdAu

---

### CdMoO2
Space group I-4m2 (No. 119), 32 atoms in the conventional cell
Cell: a = 5.992 Å, c = 11.458 Å
Cd ×8 at 0.0000 0.7445 0.3778; neighbours 6 O at 2.22–2.37 Å
Mo ×8 at 0.5000 0.2155 0.3363; neighbours 4 O at 2.11–2.13 Å, 3 Mo at 2.58–2.69 Å
O ×8 at 0.7149 0.0000 0.4294; neighbours 2 Mo at 2.11 Å, 3 Cd at 2.22–2.37 Å
O ×8 at 0.5000 0.7110 0.6790; neighbours 2 Mo at 2.13 Å, 3 Cd at 2.29–2.36 Å
Volume 51.4 Å³ per formula unit, formation energy −411 kJ/mol
Same arrangement of atoms: CaMoO2, CeMoO2, EuMoO2, LaMoO2

---

### Li2Lu5B3O13
Space group P2_1/m (No. 11), 46 atoms in the conventional cell
Cell: a = 10.027 Å, b = 3.487 Å, c = 15.552 Å, β = 105.08 °
Li ×2 at 0.6132 0.7500 0.0536; neighbours 5 O at 2.01–2.27 Å
Li ×2 at 0.2447 0.7500 0.7513; neighbours 3 O at 1.89–1.96 Å
Lu ×2 at 0.1445 0.7500 0.0003; neighbours 7 O at 2.18–2.38 Å
Lu ×2 at 0.6388 0.7500 0.5634; neighbours 7 O at 2.17–2.44 Å
Lu ×2 at 0.5227 0.7500 0.3022; neighbours 7 O at 2.14–2.86 Å
Lu ×2 at 0.8114 0.7500 0.7944; neighbours 7 O at 2.15–2.35 Å
Lu ×2 at 0.0368 0.7500 0.3706; neighbours 7 O at 2.18–2.57 Å
B ×2 at 0.2113 0.7500 0.5758; neighbours 3 O at 1.38 Å
B ×2 at 0.9068 0.7500 0.1826; neighbours 3 O at 1.37–1.39 Å
B ×2 at 0.4098 0.7500 0.1100; neighbours 3 O at 1.36–1.42 Å
O ×2 at 0.5410 0.7500 0.1623; neighbours 1 B at 1.36 Å, 1 Li at 2.01 Å, 1 Lu at 2.23 Å
O ×2 at 0.8458 0.7500 0.2517; neighbours 1 B at 1.37 Å, 2 Li at 1.96 Å, 1 Lu at 2.29 Å
O ×2 at 0.4874 0.7500 0.4322; neighbours 4 Lu at 2.14–2.20 Å
O ×2 at 0.2946 0.7500 0.1470; neighbours 1 B at 1.42 Å, 4 Lu at 2.35–2.86 Å
O ×2 at 0.2346 0.7500 0.4919; neighbours 1 B at 1.38 Å, 3 Lu at 2.35–2.44 Å
O ×2 at 0.3784 0.7500 0.0184; neighbours 1 B at 1.38 Å, 3 Li at 2.09–2.27 Å, 1 Lu at 2.29 Å
O ×2 at 0.8489 0.7500 0.6556; neighbours 4 Lu at 2.18–2.28 Å
O ×2 at 0.9201 0.7500 0.9370; neighbours 4 Lu at 2.18–2.21 Å
O ×2 at 0.8322 0.7500 0.0954; neighbours 1 B at 1.37 Å, 1 Li at 2.12 Å, 2 Lu at 2.34 Å
O ×2 at 0.0504 0.7500 0.2080; neighbours 1 B at 1.39 Å, 3 Lu at 2.23–2.57 Å
O ×2 at 0.6082 0.7500 0.7051; neighbours 4 Lu at 2.15–2.30 Å
O ×2 at 0.0781 0.7500 0.5843; neighbours 1 B at 1.38 Å, 2 Lu at 2.30 Å
O ×2 at 0.3209 0.7500 0.6519; neighbours 1 B at 1.39 Å, 1 Li at 1.89 Å, 2 Lu at 2.33 Å
Volume 262.5 Å³ per formula unit, formation energy −7573 kJ/mol